## Relaxed crystal structures (calculated, ±0.05 eV/atom)

PdAs2O6
Space group P-31m (No. 162), 9 atoms in the conventional cell
Cell: a = 4.808 Å, c = 4.646 Å
As ×2 at 0.3333 0.6667 0.5000
Pd ×1 at 0.0000 0.0000 0.0000
O ×6 at 0.3724 0.3724 0.7166
Volume 93.0 Å³ per formula unit, formation energy -1.206 eV/atom

NdSmTi4O12
Space group Amm2 (No. 38), 36 atoms in the conventional cell
Cell: a = 7.530 Å, b = 7.757 Å, c = 7.644 Å
Nd ×2 at 0.0000 0.0000 0.5317
Sm ×2 at 0.5000 0.0000 0.9888
Ti ×8 at 0.7494 0.2325 0.2587
O ×8 at 0.7397 0.2884 0.4927
O ×4 at 0.7116 0.0000 0.7267
O ×4 at 0.8000 0.0000 0.2950
O ×4 at 0.0000 0.7875 0.7326
O ×4 at 0.5000 0.1984 0.2345
Volume 223.2 Å³ per formula unit, formation energy -3.065 eV/atom

K2HgIrF6
Space group I4/mmm (No. 139), 20 atoms in the conventional cell
Cell: a = 6.657 Å, c = 9.517 Å
K ×4 at 0.0000 0.5000 0.7500
Hg ×2 at 0.5000 0.5000 0.0000
Ir ×2 at 0.5000 0.5000 0.5000
F ×8 at 0.2041 0.2041 0.0000
F ×4 at 0.5000 0.5000 0.7048
Volume 210.9 Å³ per formula unit, formation energy -1.890 eV/atom

Na3LiWO5
Space group P-1 (No. 2), 20 atoms in the conventional cell
Cell: a = 5.605 Å, b = 5.984 Å, c = 7.456 Å, α = 76.44 °, β = 71.81 °, γ = 73.44 °
Na ×2 at 0.7016 0.0471 0.6003
Na ×2 at 0.3263 0.4456 0.3854
Na ×2 at 0.5186 0.7469 0.9900
Li ×2 at 0.8914 0.3559 0.1552
W ×2 at 0.1003 0.1613 0.7928
O ×2 at 0.0117 0.2311 0.5682
O ×2 at 0.8489 0.9487 0.9240
O ×2 at 0.8452 0.4198 0.8933
O ×2 at 0.6472 0.6668 0.2727
O ×2 at 0.3481 0.8801 0.7256
Volume 112.4 Å³ per formula unit, formation energy -2.234 eV/atom

AuCl
Space group I4_1/amd (No. 141), 16 atoms in the conventional cell, origin choice 2
Cell: a = 6.711 Å, c = 8.573 Å
Au ×8 at 0.7500 0.2500 0.7500
Cl ×8 at 0.5000 0.7500 0.0671
Volume 48.3 Å³ per formula unit, formation energy -0.176 eV/atom

La3Al2I2
Space group C2/m (No. 12), 28 atoms in the conventional cell
Cell: a = 19.657 Å, b = 4.307 Å, c = 12.360 Å, β = 121.55 °
La ×4 at 0.8323 0.0000 0.1105
La ×4 at 0.7539 0.0000 0.6952
La ×4 at 0.0345 0.5000 0.1921
Al ×4 at 0.9265 0.0000 0.9660
Al ×4 at 0.8398 0.5000 0.9146
I ×4 at 0.9246 0.5000 0.3329
I ×4 at 0.8595 0.0000 0.5580
Volume 222.9 Å³ per formula unit, formation energy -0.998 eV/atom

LiFeH8P3O13
Space group P-1 (No. 2), 52 atoms in the conventional cell
Cell: a = 7.328 Å, b = 7.464 Å, c = 9.853 Å, α = 82.15 °, β = 75.18 °, γ = 76.45 °
Li ×2 at 0.7542 0.8356 0.7800
Fe ×1 at 0.0000 0.0000 0.0000
Fe ×1 at 0.0000 0.5000 0.5000
P ×2 at 0.3271 0.8170 0.7378
P ×2 at 0.2400 0.8135 0.4675
P ×2 at 0.5841 0.4556 0.7284
H ×2 at 0.3646 0.9858 0.9554
H ×2 at 0.7889 0.8328 0.4272
H ×2 at 0.3194 0.8633 0.0924
H ×2 at 0.9311 0.7235 0.2071
H ×2 at 0.6859 0.6922 0.3942
H ×2 at 0.8498 0.6591 0.0002
H ×2 at 0.6554 0.6170 0.9992
H ×2 at 0.0922 0.6147 0.0922
O ×2 at 0.4756 0.8874 0.7794
O ×2 at 0.2750 0.9871 0.0476
O ×2 at 0.1798 0.9665 0.3676
O ×2 at 0.3343 0.8861 0.5741
O ×2 at 0.1243 0.8644 0.8200
O ×2 at 0.9895 0.7266 0.1063
O ×2 at 0.8129 0.7172 0.3851
O ×2 at 0.7840 0.6180 0.9397
O ×2 at 0.7498 0.5476 0.6692
O ×2 at 0.1021 0.6993 0.5518
O ×2 at 0.4299 0.6719 0.3874
O ×2 at 0.3833 0.5978 0.7318
O ×2 at 0.4311 0.6504 0.1323
Volume 252.4 Å³ per formula unit, formation energy -1.795 eV/atom

Tl2S
Space group P3 (No. 143), 9 atoms in the conventional cell
Cell: a = 6.965 Å, c = 5.976 Å
Tl ×3 at 0.6731 0.7137 0.0693
Tl ×3 at 0.3816 0.3387 0.6228
S ×1 at 0.0000 0.0000 0.4044
S ×1 at 0.6667 0.3333 0.2369
S ×1 at 0.3333 0.6667 0.3844
Volume 83.7 Å³ per formula unit, formation energy -0.291 eV/atom


## Relaxed crystal structure (±0.03 eV per atom)

MoP2O8
Space group P2_12_12 (No. 18), 22 atoms in the conventional cell
Cell: a = 4.877 Å, b = 7.360 Å, c = 7.656 Å
Mo ×2 at 0.0000 0.5000 0.2828; neighbours 6 O at 1.68–2.25 Å
P ×4 at 0.7566 0.3885 0.8589; neighbours 4 O at 1.48–1.58 Å
O ×4 at 0.7790 0.3821 0.0514; neighbours 1 P at 1.48 Å, 1 Mo at 2.25 Å
O ×4 at 0.7838 0.3918 0.4177; neighbours 1 Mo at 1.68 Å
O ×4 at 0.7495 0.7106 0.2345; neighbours 1 P at 1.49 Å, 1 Mo at 2.01 Å
O ×2 at 0.0000 0.5000 0.7747; neighbours 2 P at 1.58 Å
O ×2 at 0.0000 0.0000 0.2054; neighbours 2 P at 1.58 Å
Volume 137.4 Å³ per formula unit, formation energy -24.67 eV per formula unit